# Relaxed crystal structures (calculated, machine-learned potential, ±0.03 eV/atom)

### CaMgC2O6
Space group P2_1/c (No. 14), 20 atoms in the conventional cell
Cell: a = 7.799 Å, b = 4.748 Å, c = 5.936 Å, β = 105.45 °
Ca ×2 at 0.0000 0.0000 0.5000
Mg ×2 at 0.5000 0.5000 0.0000
C ×4 at 0.7306 0.9906 0.9919
O ×4 at 0.8694 0.1148 0.1171
O ×4 at 0.3953 0.6336 0.6424
O ×4 at 0.7239 0.7791 0.5024
Volume 105.9 Å³ per formula unit, formation energy -2.411 eV/atom

### CaMn3C6O6
Space group P1 (No. 1), 16 atoms in the conventional cell
Cell: a = 4.385 Å, b = 4.771 Å, c = 15.310 Å, α = 82.34 °, β = 88.87 °, γ = 71.18 °
Ca ×1 at 0.1549 0.2123 0.1345
Mn ×1 at 0.6683 0.0748 0.4845
Mn ×1 at 0.0137 0.6987 0.9267
Mn ×1 at 0.5046 0.6775 0.0463
C ×1 at 0.2411 0.8034 0.7135
C ×1 at 0.1487 0.6507 0.2809
C ×1 at 0.7029 0.3317 0.8816
C ×1 at 0.7189 0.9621 0.0878
C ×1 at 0.0138 0.7791 0.0675
C ×1 at 0.5582 0.5624 0.9178
O ×1 at 0.1135 0.6306 0.7393
O ×1 at 0.2526 0.8459 0.2805
O ×1 at 0.3683 0.9742 0.6860
O ×1 at 0.0454 0.4554 0.2809
O ×1 at 0.8440 0.1126 0.8460
O ×1 at 0.6509 0.2288 0.1263
Volume 300.4 Å³ per formula unit, formation energy -0.570 eV/atom

### Ca3MnCSO25
Space group P1 (No. 1), 62 atoms in the conventional cell
Cell: a = 9.323 Å, b = 9.765 Å, c = 11.402 Å, α = 88.70 °, β = 84.39 °, γ = 62.78 °
Ca: neighbours 6 to 8 O at 2.20–3.14 Å
Mn: neighbours 6 O at 1.86–2.37 Å
C: neighbours 3 O at 1.28 Å
S: neighbours 4 O at 1.46 Å
O: neighbours 0 to 1 O at 1.20–1.47 Å, 0 to 2 Ca at 2.20–3.14 Å, 0 to 2 Mn at 1.86–2.37 Å, 0 to 1 C at 1.28 Å, 0 to 1 S at 1.46 Å
Volume 459.2 Å³ per formula unit, formation energy -1.082 eV/atom